## A2S3O12 in R-3 (No. 148): A = Cr, Mn, Fe, Ni and Cu (computed, ±3 kJ/mol per atom)

compound  a (Å)  c (Å)   volume per formula unit (Å³)  energy of formation (kJ/mol)
Cr2S3O12  8.090  21.931  207.2                         -2931
Mn2S3O12  7.989  22.899  211.0                         -2706
Fe2S3O12  8.182  22.190  214.4                         -2632
Ni2S3O12  7.882  21.975  197.1                         -2119
Cu2S3O12  7.947  21.893  199.6                         -1820

## A2Sn2O7 in Fd-3m (No. 227): A = Pr, Nd, Sm, Gd, Tb, Er, Tm and Lu (±0.7 kcal/mol per atom)

| compound | a (Å) | A–O distance (Å) | energy of formation (kcal/mol) |
| --- | --- | --- | --- |
| Pr2Sn2O7 | 10.560 | 2.29 | -738 |
| Nd2Sn2O7 | 10.524 | 2.28 | -740 |
| Sm2Sn2O7 | 10.462 | 2.26 | -740 |
| Gd2Sn2O7 | 10.416 | 2.26 | -742 |
| Tb2Sn2O7 | 10.381 | 2.25 | -745 |
| Er2Sn2O7 | 10.308 | 2.23 | -750 |
| Tm2Sn2O7 | 10.285 | 2.23 | -748 |
| Lu2Sn2O7 | 10.249 | 2.22 | -745 |

## Q2W3O12 in Pbcn (No. 60): Q = Al, Ga and In

| compound | a (Å) | b (Å) | c (Å) | volume per formula unit (Å³) | Q–O distance (Å) | energy of formation (kcal/mol) |
| --- | --- | --- | --- | --- | --- | --- |
| Al2W3O12 | 12.587 | 9.061 | 9.136 | 260.5 | 1.86 | -997 |
| Ga2W3O12 | 12.754 | 9.209 | 9.285 | 272.6 | 1.92 | -847 |
| In2W3O12 | 13.338 | 9.663 | 9.750 | 314.2 | 2.10 | -818 |